## Crystal structures (computed, from a machine-learned potential, ±0.05 eV per atom)

Mg2Cd
Space group P-3m1 (No. 164), 6 atoms in the conventional cell
Cell: a = 3.168 Å, c = 15.111 Å
Mg ×2 at 0.3333 0.6667 0.2582; neighbours 3 Cd at 3.03 Å, 9 Mg at 3.17 Å
Mg ×2 at 0.6667 0.3333 0.0863; neighbours 12 Mg at 3.17–3.19 Å
Cd ×2 at 0.6667 0.3333 0.4183; neighbours 3 Mg at 3.03 Å, 9 Cd at 3.07–3.17 Å
Volume 65.7 Å³ per formula unit, formation energy -0.04 eV per formula unit
Same arrangement of atoms: Mg2Sn, LiMg2, Mg2Y

---

MgCd
Space group C2/m (No. 12), 8 atoms in the conventional cell
Cell: a = 11.250 Å, b = 3.141 Å, c = 5.254 Å, β = 114.95 °
Mg ×4 at 0.3792 0.5000 0.2057; neighbours 7 Cd at 3.02–3.10 Å, 5 Mg at 3.14–3.21 Å
Cd ×4 at 0.1275 0.5000 0.2920; neighbours 7 Mg at 3.02–3.10 Å, 5 Cd at 3.12–3.20 Å
Volume 42.1 Å³ per formula unit, formation energy -0.13 eV per formula unit

---

MgCd2
Space group Cmcm (No. 63), 12 atoms in the conventional cell
Cell: a = 3.134 Å, b = 15.569 Å, c = 5.168 Å
Mg ×4 at 0.5000 0.7193 0.7500; neighbours 6 Cd at 2.99–3.04 Å, 6 Mg at 3.13–3.17 Å
Cd ×4 at 0.0000 0.8832 0.7500; neighbours 4 Mg at 2.99–3.04 Å, 8 Cd at 3.07–3.18 Å
Cd ×4 at 0.0000 0.5531 0.7500; neighbours 2 Mg at 3.03 Å, 10 Cd at 3.07–3.18 Å
Volume 63.0 Å³ per formula unit, formation energy -0.09 eV per formula unit

---

MgCd2
Space group P6_3/mmc (No. 194), 6 atoms in the conventional cell
Cell: a = 3.190 Å, c = 14.378 Å
Mg ×2 at 0.6667 0.3333 0.2500; neighbours 6 Cd at 3.01 Å, 6 Mg at 3.19 Å
Cd ×4 at 0.3333 0.6667 0.4155; neighbours 3 Mg at 3.01 Å, 9 Cd at 3.05–3.19 Å
Volume 63.4 Å³ per formula unit, formation energy -0.08 eV per formula unit
Same arrangement of atoms: MgZn2, MgSn2, MgPb2

---

MgCd5
Space group P-62m (No. 189), 6 atoms in the conventional cell
Cell: a = 5.206 Å, c = 5.297 Å
Mg ×1 at 0.0000 0.0000 0.5000; neighbours 12 Cd at 3.01–3.16 Å
Cd ×3 at 0.0000 0.3326 0.0000; neighbours 10 Cd at 3.00–3.17 Å, 2 Mg at 3.16 Å
Cd ×2 at 0.6667 0.3333 0.5000; neighbours 9 Cd at 3.01–3.17 Å, 3 Mg at 3.01 Å
Volume 124.3 Å³ per formula unit, formation energy -0.19 eV per formula unit
Same arrangement of atoms: MgSn5

---

MgCd2
Space group Cm (No. 8), 12 atoms in the conventional cell
Cell: a = 11.161 Å, b = 3.192 Å, c = 7.259 Å, β = 103.31 °
Mg ×2 at 0.3832 0.0000 0.2705; neighbours 8 Cd at 3.00–3.06 Å, 4 Mg at 3.19–3.23 Å
Mg ×2 at 0.0589 0.0000 0.6160; neighbours 8 Cd at 3.01–3.11 Å, 4 Mg at 3.19–3.23 Å
Cd ×2 at 0.0010 0.0000 0.0020; neighbours 3 Mg at 3.02–3.04 Å, 9 Cd at 3.02–3.19 Å
Cd ×2 at 0.1626 0.5000 0.3370; neighbours 5 Mg at 3.01–3.06 Å, 7 Cd at 3.07–3.19 Å
Cd ×2 at 0.3371 0.0000 0.6619; neighbours 4 Mg at 3.00–3.05 Å, 8 Cd at 3.09–3.19 Å
Cd ×2 at 0.2244 0.5000 0.9459; neighbours 8 Cd at 3.02–3.19 Å, 4 Mg at 3.05–3.11 Å
Volume 62.9 Å³ per formula unit, formation energy -0.11 eV per formula unit